# Crystal structures (calculated, from a machine-learned potential, ±0.05 eV per atom)

K2UMo2O10
Space group P2_1/c (No. 14), 120 atoms in the conventional cell
Cell: a = 12.226 Å, b = 13.360 Å, c = 12.769 Å, β = 95.43 °
K ×4 at 0.0366 0.6798 0.8078; neighbours 8 O at 2.65–3.24 Å
K ×4 at 0.2716 0.9542 0.8233; neighbours 9 O at 2.63–3.38 Å
K ×4 at 0.2434 0.1299 0.2873; neighbours 7 O at 2.61–3.00 Å
K ×4 at 0.5400 0.1573 0.7877; neighbours 8 O at 2.68–3.39 Å
U ×4 at 0.1526 0.1813 0.9681; neighbours 7 O at 1.80–2.37 Å
U ×4 at 0.3312 0.8205 0.4866; neighbours 7 O at 1.80–2.38 Å
Mo ×4 at 0.8492 0.0864 0.9340; neighbours 4 O at 1.73–1.78 Å
Mo ×4 at 0.3586 0.0983 0.5532; neighbours 4 O at 1.72–1.79 Å
Mo ×4 at 0.5571 0.6231 0.4241; neighbours 4 O at 1.74–1.81 Å
Mo ×4 at 0.0548 0.6096 0.0987; neighbours 4 O at 1.73–1.82 Å
O ×4 at 0.8516 0.1460 0.4972; neighbours 1 Mo at 1.82 Å, 1 U at 2.31 Å, 1 K at 2.76 Å
O ×4 at 0.4681 0.8046 0.9995; neighbours 1 Mo at 1.80 Å, 1 U at 2.36 Å, 1 K at 2.78 Å
O ×4 at 0.6845 0.0038 0.5303; neighbours 1 Mo at 1.78 Å, 1 U at 2.36 Å, 1 K at 3.00 Å
O ×4 at 0.8007 0.4619 0.3130; neighbours 1 Mo at 1.73 Å, 2 K at 2.61–3.24 Å
O ×4 at 0.2970 0.7969 0.3485; neighbours 1 U at 1.80 Å, 3 K at 2.83–3.38 Å
O ×4 at 0.6872 0.5878 0.4930; neighbours 1 Mo at 1.81 Å, 1 U at 2.34 Å, 1 K at 2.95 Å
O ×4 at 0.6995 0.7083 0.0101; neighbours 1 Mo at 1.79 Å, 1 U at 2.33 Å, 1 K at 2.82 Å
O ×4 at 0.0355 0.6628 0.5861; neighbours 1 Mo at 1.78 Å, 1 U at 2.35 Å, 1 K at 2.84 Å
O ×4 at 0.4886 0.5152 0.3791; neighbours 1 Mo at 1.74 Å, 2 K at 2.68–2.71 Å
O ×4 at 0.8259 0.8303 0.1689; neighbours 1 U at 1.80 Å, 3 K at 2.88–3.12 Å
O ×4 at 0.3194 0.4183 0.1775; neighbours 1 Mo at 1.72 Å, 2 K at 2.63–3.09 Å
O ×4 at 0.8747 0.8072 0.8958; neighbours 1 U at 1.81 Å, 2 K at 2.76–2.91 Å
O ×4 at 0.2528 0.6626 0.5167; neighbours 1 Mo at 1.77 Å, 1 U at 2.36 Å, 2 K at 2.95–3.39 Å
O ×4 at 0.4175 0.3079 0.6864; neighbours 1 Mo at 1.74 Å, 2 K at 2.72–2.76 Å
O ×4 at 0.9536 0.9811 0.3915; neighbours 1 Mo at 1.73 Å, 1 K at 2.65 Å
O ×4 at 0.3653 0.6603 0.1252; neighbours 1 U at 1.80 Å, 2 K at 2.88–3.26 Å
O ×4 at 0.5037 0.1097 0.5660; neighbours 1 Mo at 1.77 Å, 1 U at 2.38 Å, 1 K at 2.89 Å
O ×4 at 0.0817 0.1622 0.4273; neighbours 1 Mo at 1.81 Å, 1 U at 2.30 Å, 1 K at 2.82 Å
O ×4 at 0.8873 0.5077 0.5288; neighbours 1 Mo at 1.78 Å, 1 U at 2.37 Å, 1 K at 2.92 Å
O ×4 at 0.8915 0.3488 0.7785; neighbours 1 Mo at 1.73 Å, 2 K at 2.68–2.70 Å
Volume 259.5 Å³ per formula unit, formation energy -37.06 eV per formula unit

BiBO3
Space group P2_1/c (No. 14), 20 atoms in the conventional cell
Cell: a = 6.583 Å, b = 5.007 Å, c = 8.312 Å, β = 109.04 °
Bi ×4 at 0.2582 0.2637 0.3770; neighbours 6 O at 2.15–2.60 Å
B ×4 at 0.7902 0.2478 0.3871; neighbours 3 O at 1.37 Å
O ×4 at 0.7585 0.5225 0.8577; neighbours 1 B at 1.38 Å, 2 Bi at 2.20–2.55 Å
O ×4 at 0.9323 0.1113 0.8300; neighbours 1 B at 1.37 Å, 2 Bi at 2.15–2.58 Å
O ×4 at 0.6663 0.1250 0.9687; neighbours 1 B at 1.38 Å, 2 Bi at 2.18–2.60 Å
Volume 64.7 Å³ per formula unit, formation energy -9.83 eV per formula unit

Li6V3P8O29
Space group P1 (No. 1), 92 atoms in the conventional cell
Cell: a = 9.583 Å, b = 9.641 Å, c = 13.886 Å, α = 87.49 °, β = 88.26 °, γ = 60.45 °
Li: neighbours 4 to 5 O at 1.80–2.43 Å
V: neighbours 6 O at 1.73–2.03 Å
P: neighbours 4 O at 1.46–1.62 Å
O: neighbours 1 to 2 P at 1.46–1.62 Å, 0 to 3 Li at 1.80–2.43 Å, 0 to 1 V at 1.73–2.03 Å
Volume 557.4 Å³ per formula unit, formation energy -116.53 eV per formula unit

SmAu3
Space group Pmmn (No. 59), 8 atoms in the conventional cell, origin choice 2
Cell: a = 4.993 Å, b = 6.201 Å, c = 5.105 Å
Sm ×2 at 0.7500 0.7500 0.1577; neighbours 12 Au at 3.00–3.10 Å, 4 Sm at 4.29 Å
Au ×4 at 0.2500 0.5093 0.3385; neighbours 8 Au at 2.88–3.22 Å, 4 Sm at 3.00–3.05 Å
Au ×2 at 0.2500 0.7500 0.8206; neighbours 8 Au at 2.88–3.08 Å, 4 Sm at 3.03–3.10 Å
Volume 79.0 Å³ per formula unit, formation energy -2.57 eV per formula unit